Crystal structures (calculated, ±1.2 kcal/mol per atom)

### NdTi4SnO12
Space group Amm2 (No. 38), 36 atoms in the conventional cell
Cell: a = 7.664 Å, b = 7.403 Å, c = 7.471 Å
Nd ×2 at 0.5000 0.5000 0.0246
Ti ×8 at 0.2543 0.2533 0.7548
Sn ×2 at 0.0000 0.5000 0.4756
O ×8 at 0.2647 0.6904 0.9985
O ×4 at 0.1810 0.5000 0.6667
O ×4 at 0.2957 0.5000 0.2865
O ×4 at 0.0000 0.6980 0.2981
O ×4 at 0.5000 0.3052 0.7482
Volume 211.9 Å³ per formula unit, formation energy -1183 kcal/mol

### Li3Sb2P5O18
Space group P1 (No. 1), 56 atoms in the conventional cell
Cell: a = 6.439 Å, b = 9.595 Å, c = 10.791 Å, α = 95.85 °, β = 93.29 °, γ = 91.10 °
Li ×1 at 0.0902 0.1801 0.6940
Li ×1 at 0.3483 0.3593 0.8353
Li ×1 at 0.6483 0.6354 0.1689
Li ×1 at 0.8924 0.8212 0.3330
Li ×1 at 0.1938 0.8803 0.6421
Li ×1 at 0.9791 0.9826 0.1197
Sb ×1 at 0.6802 0.2338 0.0444
Sb ×1 at 0.2314 0.3463 0.3907
Sb ×1 at 0.7684 0.6537 0.6105
Sb ×1 at 0.3110 0.7622 0.9570
P ×1 at 0.4808 0.0466 0.7958
P ×1 at 0.2230 0.0154 0.3869
P ×1 at 0.1773 0.2782 0.0938
P ×1 at 0.8452 0.4336 0.8160
P ×1 at 0.7243 0.4242 0.3628
P ×1 at 0.2779 0.5719 0.6407
P ×1 at 0.1504 0.5707 0.1907
P ×1 at 0.8149 0.7269 0.9106
P ×1 at 0.7870 0.9842 0.5993
P ×1 at 0.5283 0.9496 0.2000
O ×1 at 0.9727 0.9989 0.6904
O ×1 at 0.6525 0.0857 0.8995
O ×1 at 0.4311 0.0311 0.3144
O ×1 at 0.7664 0.0823 0.5048
O ×1 at 0.6752 0.0527 0.1475
O ×1 at 0.3624 0.1683 0.7584
O ×1 at 0.2182 0.1688 0.4573
O ×1 at 0.0115 0.1688 0.0502
O ×1 at 0.2736 0.2543 0.2236
O ×1 at 0.0256 0.3411 0.8065
O ×1 at 0.6649 0.3812 0.8817
O ×1 at 0.3484 0.2839 0.0057
O ×1 at 0.9186 0.3300 0.3629
O ×1 at 0.5407 0.3565 0.4253
O ×1 at 0.2031 0.4371 0.5567
O ×1 at 0.7706 0.4777 0.6854
O ×1 at 0.0657 0.4240 0.1115
O ×1 at 0.6579 0.4585 0.2360
O ×1 at 0.3395 0.5392 0.7683
O ×1 at 0.9269 0.5805 0.8947
O ×1 at 0.2326 0.5258 0.3193
O ×1 at 0.7984 0.5612 0.4471
O ×1 at 0.4591 0.6462 0.5814
O ×1 at 0.6297 0.7128 0.9882
O ×1 at 0.0891 0.6741 0.6376
O ×1 at 0.3279 0.6219 0.1211
O ×1 at 0.9704 0.6631 0.2033
O ×1 at 0.7420 0.7540 0.7768
O ×1 at 0.9704 0.8338 0.9718
O ×1 at 0.7804 0.8251 0.5329
O ×1 at 0.6341 0.8248 0.2406
O ×1 at 0.3470 0.9239 0.8301
O ×1 at 0.2449 0.9143 0.4809
O ×1 at 0.5846 0.9765 0.6777
O ×1 at 0.3453 0.9146 0.0993
O ×1 at 0.0488 0.9832 0.2903
Volume 330.9 Å³ per formula unit, formation energy -1490 kcal/mol

### YO3
Space group P-1 (No. 2), 16 atoms in the conventional cell
Cell: a = 4.104 Å, b = 6.448 Å, c = 7.152 Å, α = 85.55 °, β = 87.34 °, γ = 84.46 °
Y ×2 at 0.6305 0.5898 0.2397
Y ×2 at 0.9761 0.0800 0.2478
O ×2 at 0.9851 0.7835 0.0546
O ×2 at 0.6904 0.2824 0.4915
O ×2 at 0.0311 0.2301 0.5341
O ×2 at 0.3047 0.6902 0.9751
O ×2 at 0.4924 0.9336 0.2606
O ×2 at 0.1598 0.4110 0.2568
Volume 46.9 Å³ per formula unit, formation energy -197 kcal/mol

### CSbNCl4O
Space group P6_3/m (No. 176), 48 atoms in the conventional cell
Cell: a = 11.562 Å, c = 9.667 Å
Sb ×6 at 0.9592 0.3191 0.7500
C ×6 at 0.7596 0.4635 0.7500
N ×6 at 0.5740 0.2015 0.7500
Cl ×6 at 0.8671 0.0518 0.2500
Cl ×12 at 0.6251 0.9372 0.0114
Cl ×6 at 0.8587 0.4690 0.2500
O ×6 at 0.8366 0.5886 0.7500
Volume 186.5 Å³ per formula unit, formation energy -129 kcal/mol

### Tb3NiSi2
Space group Pnma (No. 62), 24 atoms in the conventional cell
Cell: a = 11.308 Å, b = 4.116 Å, c = 11.178 Å
Tb ×4 at 0.3806 0.2500 0.5598
Tb ×4 at 0.0566 0.2500 0.6249
Tb ×4 at 0.2142 0.2500 0.3028
Si ×4 at 0.4751 0.2500 0.3143
Si ×4 at 0.3042 0.2500 0.9948
Ni ×4 at 0.1288 0.2500 0.8675
Volume 130.1 Å³ per formula unit, formation energy -107 kcal/mol

### Cs2Li14Pb3O14
Space group Immm (No. 71), 66 atoms in the conventional cell
Cell: a = 7.282 Å, b = 7.937 Å, c = 12.845 Å
Cs ×4 at 0.2330 0.5000 0.0000
Li ×8 at 0.0000 0.3545 0.2313
Li ×4 at 0.5000 0.8428 0.0000
Li ×16 at 0.2725 0.1554 0.1353
Pb ×4 at 0.0000 0.0000 0.2703
Pb ×2 at 0.5000 0.5000 0.5000
O ×4 at 0.2933 0.0000 0.0000
O ×8 at 0.2893 0.0000 0.2503
O ×8 at 0.0000 0.1838 0.1274
O ×8 at 0.0000 0.2189 0.3681
Volume 371.2 Å³ per formula unit, formation energy -1384 kcal/mol

### Tb2Ru2O7
Space group Fd-3m (No. 227), 88 atoms in the conventional cell, origin choice 2
Cell: a = 10.138 Å
Tb ×16 at 0.2500 0.7500 0.0000
Ru ×16 at 0.2500 0.7500 0.5000
O ×8 at 0.1250 0.1250 0.6250
O ×48 at 0.1250 0.4137 0.6250
Volume 130.2 Å³ per formula unit, formation energy -604 kcal/mol
Same arrangement of atoms: Tl2Ge2O7, Gd2Sn2O7, Er2Ru2O7, Nd2Ru2O7

### Ba3Er
Space group P6_3/mmc (No. 194), 8 atoms in the conventional cell
Cell: a = 8.309 Å, c = 6.689 Å
Ba ×6 at 0.3431 0.1715 0.7500
Er ×2 at 0.6667 0.3333 0.2500
Volume 199.9 Å³ per formula unit, formation energy 23 kcal/mol
Same arrangement of atoms: Ni3Au, Sm3Tm, TcRh3, Tm3Sc